Crystal structures (calculated, machine-learned potential, ±1.2 kcal/mol per atom)

### Pd2AuTl
Space group Fm-3m (No. 225), 16 atoms in the conventional cell
Cell: a = 6.419 Å
Tl ×4 at 0.5000 0.5000 0.0000
Pd ×8 at 0.2500 0.7500 0.7500
Au ×4 at 0.5000 0.5000 0.5000
Volume 66.1 Å³ per formula unit, formation energy −25 kcal/mol

### Li5Cu3Sb2O10
Space group P-1 (No. 2), 20 atoms in the conventional cell
Cell: a = 5.248 Å, b = 5.440 Å, c = 7.792 Å, α = 103.67 °, β = 107.08 °, γ = 102.01 °
Li ×2 at 0.2326 0.8838 0.3837
Li ×2 at 0.4206 0.3015 0.8067
Li ×1 at 0.5000 0.5000 0.5000
Cu ×1 at 0.0000 0.5000 0.0000
Cu ×2 at 0.7129 0.8856 0.8932
Sb ×2 at 0.1138 0.6968 0.7020
O ×2 at 0.0428 0.0226 0.8295
O ×2 at 0.3919 0.6870 0.9267
O ×2 at 0.1483 0.3452 0.5545
O ×2 at 0.2014 0.5128 0.2539
O ×2 at 0.4339 0.8988 0.6579
Volume 197.2 Å³ per formula unit, formation energy −778 kcal/mol

---

### Ba2ScFeAsO3
Space group P4/nmm (No. 129), 16 atoms in the conventional cell, origin choice 2
Cell: a = 4.113 Å, c = 16.761 Å
Ba ×2 at 0.2500 0.2500 0.1871; neighbours 4 O at 2.69 Å, 4 As at 3.41 Å
Ba ×2 at 0.2500 0.2500 0.4145; neighbours 9 O at 2.63–2.93 Å
Sc ×2 at 0.7500 0.7500 0.3101; neighbours 5 O at 1.98–2.08 Å
Fe ×2 at 0.2500 0.7500 0.0000; neighbours 4 As at 2.47 Å, 4 Fe at 2.91 Å
As ×2 at 0.7500 0.7500 0.0811; neighbours 4 Fe at 2.47 Å, 4 Ba at 3.41 Å
O ×2 at 0.7500 0.7500 0.4283; neighbours 1 Sc at 1.98 Å, 5 Ba at 2.63–2.92 Å
O ×4 at 0.2500 0.7500 0.2904; neighbours 2 Sc at 2.08 Å, 4 Ba at 2.69–2.93 Å
Volume 141.8 Å³ per formula unit, formation energy -478 kcal/mol

### YGePS2O12
Space group Cc (No. 9), 204 atoms in the conventional cell
Cell: a = 14.608 Å, b = 8.407 Å, c = 22.270 Å, β = 90.72 °
Y ×4 at 0.0008 0.0125 0.6324; neighbours 6 O at 2.11–2.27 Å
Y ×4 at 0.1676 0.5001 0.2990; neighbours 6 O at 2.10–2.27 Å
Y ×4 at 0.3281 0.9955 0.9661; neighbours 6 O at 2.11–2.29 Å
Ge ×4 at 0.4996 0.4972 0.3484; neighbours 6 O at 1.79–1.96 Å
Ge ×4 at 0.1657 0.4921 0.0149; neighbours 6 O at 1.80–1.94 Å
Ge ×4 at 0.3334 0.0225 0.6817; neighbours 6 O at 1.79–1.94 Å
P ×4 at 0.3808 0.3303 0.7499; neighbours 4 O at 1.49–1.57 Å
P ×4 at 0.1359 0.7724 0.4158; neighbours 4 O at 1.49–1.57 Å
P ×4 at 0.2100 0.8084 0.0827; neighbours 4 O at 1.49–1.57 Å
S ×4 at 0.4687 0.7830 0.7498; neighbours 4 O at 1.44–1.50 Å
S ×4 at 0.1539 0.9155 0.7517; neighbours 4 O at 1.44–1.50 Å
S ×4 at 0.0431 0.3168 0.4181; neighbours 4 O at 1.43–1.50 Å
S ×4 at 0.3168 0.4107 0.4179; neighbours 4 O at 1.44–1.50 Å
S ×4 at 0.3029 0.2593 0.0852; neighbours 4 O at 1.44–1.50 Å
S ×4 at 0.4866 0.8996 0.0840; neighbours 4 O at 1.43–1.50 Å
O ×4 at 0.0164 0.2032 0.7021; neighbours 1 S at 1.44 Å, 1 Y at 2.24 Å
O ×4 at 0.4086 0.4272 0.6973; neighbours 1 P at 1.49 Å, 1 Y at 2.11 Å
O ×4 at 0.0946 0.8987 0.7001; neighbours 1 S at 1.44 Å, 1 Y at 2.24 Å
O ×4 at 0.4433 0.3297 0.2989; neighbours 1 S at 1.50 Å, 1 Ge at 1.96 Å
O ×4 at 0.1103 0.9933 0.3016; neighbours 1 S at 1.50 Å, 1 Ge at 1.93 Å
O ×4 at 0.4524 0.6537 0.3028; neighbours 1 P at 1.57 Å, 1 Ge at 1.80 Å
O ×4 at 0.1717 0.6806 0.3639; neighbours 1 P at 1.49 Å, 1 Y at 2.10 Å
O ×4 at 0.0648 0.4107 0.3664; neighbours 1 S at 1.43 Å, 1 Y at 2.26 Å
O ×4 at 0.2525 0.3763 0.3699; neighbours 1 S at 1.44 Å, 1 Y at 2.25 Å
O ×4 at 0.1106 0.3405 0.9693; neighbours 1 P at 1.57 Å, 1 Ge at 1.81 Å
O ×4 at 0.2745 0.4904 0.9660; neighbours 1 S at 1.50 Å, 1 Ge at 1.94 Å
O ×4 at 0.1113 0.6612 0.9684; neighbours 1 S at 1.50 Å, 1 Ge at 1.92 Å
O ×4 at 0.3486 0.1832 0.0358; neighbours 1 S at 1.44 Å, 1 Y at 2.23 Å
O ×4 at 0.2372 0.9128 0.0318; neighbours 1 P at 1.49 Å, 1 Y at 2.11 Å
O ×4 at 0.4267 0.8840 0.0328; neighbours 1 S at 1.43 Å, 1 Y at 2.26 Å
O ×4 at 0.2770 0.8568 0.6331; neighbours 1 S at 1.50 Å, 1 Ge at 1.94 Å
O ×4 at 0.4428 0.0097 0.6340; neighbours 1 S at 1.50 Å, 1 Ge at 1.93 Å
O ×4 at 0.2790 0.1752 0.6369; neighbours 1 P at 1.57 Å, 1 Ge at 1.80 Å
O ×4 at 0.3621 0.6176 0.6091; neighbours 1 S at 1.45 Å, 1 Y at 2.27 Å
O ×4 at 0.0168 0.7560 0.6039; neighbours 1 S at 1.45 Å, 1 Y at 2.26 Å
O ×4 at 0.1136 0.1549 0.6012; neighbours 1 P at 1.50 Å, 1 Y at 2.16 Å
O ×4 at 0.0415 0.8462 0.3987; neighbours 1 P at 1.56 Å, 1 Ge at 1.79 Å
O ×4 at 0.0527 0.1446 0.4043; neighbours 1 S at 1.49 Å, 1 Ge at 1.91 Å
O ×4 at 0.3921 0.5132 0.3967; neighbours 1 S at 1.48 Å, 1 Ge at 1.92 Å
O ×4 at 0.0256 0.5885 0.2724; neighbours 1 S at 1.45 Å, 1 Y at 2.27 Å
O ×4 at 0.1824 0.2404 0.2723; neighbours 1 S at 1.45 Å, 1 Y at 2.27 Å
O ×4 at 0.2860 0.6244 0.2690; neighbours 1 P at 1.50 Å, 1 Y at 2.14 Å
O ×4 at 0.2133 0.3243 0.0655; neighbours 1 S at 1.48 Å, 1 Ge at 1.93 Å
O ×4 at 0.2216 0.6309 0.0646; neighbours 1 P at 1.56 Å, 1 Ge at 1.80 Å
O ×4 at 0.0665 0.5014 0.0695; neighbours 1 S at 1.49 Å, 1 Ge at 1.91 Å
O ×4 at 0.2043 0.1032 0.9344; neighbours 1 P at 1.50 Å, 1 Y at 2.13 Å
O ×4 at 0.3523 0.7377 0.9416; neighbours 1 S at 1.45 Å, 1 Y at 2.26 Å
O ×4 at 0.4515 0.1461 0.9381; neighbours 1 S at 1.45 Å, 1 Y at 2.29 Å
O ×4 at 0.3787 0.8438 0.7279; neighbours 1 S at 1.49 Å, 1 Ge at 1.93 Å
O ×4 at 0.3888 0.1505 0.7351; neighbours 1 P at 1.55 Å, 1 Ge at 1.79 Å
O ×4 at 0.2340 0.0155 0.7369; neighbours 1 S at 1.48 Å, 1 Ge at 1.92 Å
Volume 227.9 Å³ per formula unit, formation energy -856 kcal/mol

### CaRh2Pb
Space group Fm-3m (No. 225), 16 atoms in the conventional cell
Cell: a = 6.573 Å
Ca ×4 at 0.5000 0.5000 0.5000; neighbours 8 Rh at 2.85 Å, 6 Pb at 3.29 Å
Rh ×8 at 0.7500 0.2500 0.7500; neighbours 4 Pb at 2.85 Å, 4 Ca at 2.85 Å, 6 Rh at 3.29 Å
Pb ×4 at 0.5000 0.5000 0.0000; neighbours 8 Rh at 2.85 Å, 6 Ca at 3.29 Å
Volume 71.0 Å³ per formula unit, formation energy -30 kcal/mol

### Na3Ni2C2P2O14
Space group P-1 (No. 2), 46 atoms in the conventional cell
Cell: a = 6.270 Å, b = 9.991 Å, c = 10.023 Å, α = 118.09 °, β = 90.32 °, γ = 90.11 °
Na ×2 at 0.9475 0.7556 0.7507; neighbours 7 O at 2.20–2.83 Å
Na ×2 at 0.0162 0.7405 0.2405; neighbours 7 O at 2.27–2.83 Å
Na ×2 at 0.4777 0.7452 0.2479; neighbours 7 O at 2.23–2.88 Å
Ni ×2 at 0.2518 0.9307 0.6541; neighbours 6 O at 1.88–1.96 Å
Ni ×2 at 0.7475 0.5632 0.3470; neighbours 6 O at 1.89–1.97 Å
P ×2 at 0.7493 0.9295 0.5722; neighbours 4 O at 1.53–1.56 Å
P ×2 at 0.2450 0.5742 0.4305; neighbours 4 O at 1.52–1.55 Å
C ×2 at 0.7501 0.9004 0.0864; neighbours 3 O at 1.21–1.32 Å
C ×2 at 0.7429 0.3965 0.0872; neighbours 3 O at 1.23–1.31 Å
O ×2 at 0.2468 0.9518 0.8516; neighbours 1 C at 1.30 Å, 1 Ni at 1.89 Å, 1 Na at 2.55 Å
O ×2 at 0.9410 0.9473 0.6757; neighbours 1 P at 1.54 Å, 1 Ni at 1.96 Å, 2 Na at 2.37–2.83 Å
O ×2 at 0.5589 0.9381 0.6702; neighbours 1 P at 1.53 Å, 1 Ni at 1.93 Å, 1 Na at 2.88 Å
O ×2 at 0.2253 0.7198 0.5790; neighbours 1 P at 1.52 Å, 1 Ni at 1.88 Å, 1 Na at 2.36 Å
O ×2 at 0.7569 0.5604 0.5341; neighbours 1 P at 1.54 Å, 1 Ni at 1.89 Å, 1 Na at 2.43 Å
O ×2 at 0.2524 0.9332 0.4613; neighbours 1 P at 1.56 Å, 1 Ni at 1.94 Å, 2 Na at 2.52–2.60 Å
O ×2 at 0.7578 0.7830 0.4225; neighbours 1 P at 1.53 Å, 1 Ni at 1.96 Å, 2 Na at 2.33–2.37 Å
O ×2 at 0.0585 0.5540 0.3209; neighbours 1 P at 1.55 Å, 1 Ni at 1.97 Å, 2 Na at 2.37–2.83 Å
O ×2 at 0.4380 0.5726 0.3371; neighbours 1 P at 1.53 Å, 1 Ni at 1.95 Å, 1 Na at 2.30 Å
O ×2 at 0.7422 0.8626 0.1962; neighbours 1 C at 1.32 Å, 1 Ni at 1.90 Å, 2 Na at 2.23–2.27 Å
O ×2 at 0.7422 0.3564 0.1931; neighbours 1 C at 1.30 Å, 1 Ni at 1.91 Å, 1 Na at 2.44 Å
O ×2 at 0.7410 0.5452 0.1499; neighbours 1 C at 1.31 Å, 1 Ni at 1.90 Å, 2 Na at 2.42 Å
O ×2 at 0.2527 0.6886 0.0493; neighbours 1 C at 1.23 Å, 2 Na at 2.28 Å
O ×2 at 0.2447 0.1891 0.0469; neighbours 1 C at 1.21 Å, 1 Na at 2.20 Å
Volume 276.9 Å³ per formula unit, formation energy -963 kcal/mol